# Crystal structures (computed, ±0.03 eV/atom)

Mo2TeSe3
Space group P3m1 (No. 156), 12 atoms in the conventional cell
Cell: a = 3.331 Å, c = 35.851 Å
Te ×1 at 0.6667 0.3333 0.4151; neighbours 3 Mo at 2.69 Å
Te ×1 at 0.6667 0.3333 0.5196; neighbours 3 Mo at 2.69 Å
Mo ×1 at 0.3333 0.6667 0.1002; neighbours 6 Se at 2.53 Å
Mo ×1 at 0.3333 0.6667 0.4674; neighbours 6 Te at 2.69 Å, 6 Mo at 3.33 Å
Mo ×1 at 0.6667 0.3333 0.2787; neighbours 6 Se at 2.53 Å
Mo ×1 at 0.6667 0.3333 0.6567; neighbours 6 Se at 2.53 Å
Se ×1 at 0.3333 0.6667 0.3246; neighbours 3 Mo at 2.53 Å
Se ×1 at 0.3333 0.6667 0.7026; neighbours 3 Mo at 2.53 Å
Se ×1 at 0.6667 0.3333 0.0543; neighbours 3 Mo at 2.53 Å
Se ×1 at 0.6667 0.3333 0.1461; neighbours 3 Mo at 2.53 Å
Se ×1 at 0.3333 0.6667 0.2327; neighbours 3 Mo at 2.53 Å
Se ×1 at 0.3333 0.6667 0.6107; neighbours 3 Mo at 2.53 Å
Volume 172.3 Å³ per formula unit, formation energy -0.613 eV/atom

Na2Mg2Sn2SiS5O24
Space group P1 (No. 1), 108 atoms in the conventional cell
Cell: a = 8.443 Å, b = 8.454 Å, c = 22.340 Å, α = 90.01 °, β = 90.16 °, γ = 119.85 °
Na: neighbours 5 to 7 O at 2.19–3.01 Å
Mg: neighbours 6 O at 1.88–2.22 Å
Si: neighbours 4 O at 1.54–1.68 Å
Sn: neighbours 6 O at 1.89–2.17 Å
S: neighbours 4 O at 1.42–1.53 Å
O: neighbours 0 to 1 Si at 1.54–1.68 Å, 0 to 1 Mg at 1.88–2.22 Å, 0 to 1 S at 1.42–1.53 Å, 0 to 1 Na at 2.19–3.01 Å, 0 to 1 Sn at 1.89–2.17 Å
Volume 461.0 Å³ per formula unit, formation energy -2.027 eV/atom